Relaxed crystal structures (computed, ±5 kJ/mol per atom)

MgCo6O10F2
Space group Pm (No. 6), 19 atoms in the conventional cell
Cell: a = 4.711 Å, b = 2.855 Å, c = 13.275 Å, β = 99.70 °
Mg ×1; neighbours 2 F at 1.88 Å, 4 O at 1.89–2.10 Å
Co ×1; neighbours 6 O at 1.84–2.00 Å
Co ×1; neighbours 4 O at 1.84–1.89 Å, 2 F at 1.92 Å
Co ×1; neighbours 4 O at 1.81–1.92 Å
Co ×1; neighbours 5 O at 1.86–1.90 Å, 1 F at 2.28 Å
Co ×1; neighbours 6 O at 1.85–1.90 Å
Co ×1; neighbours 5 O at 1.88–1.93 Å, 1 F at 1.96 Å
O ×1; neighbours 3 Co at 1.90–2.00 Å, 2 Mg at 2.10 Å
O ×1; neighbours 3 Co at 1.81–1.87 Å
O ×1; neighbours 1 Mg at 1.89 Å, 3 Co at 1.92 Å
O ×1; neighbours 3 Co at 1.84–1.86 Å
O ×1; neighbours 3 Co at 1.85–1.89 Å
O ×1; neighbours 3 Co at 1.82–1.90 Å
O ×1; neighbours 3 Co at 1.84–1.86 Å
O ×1; neighbours 3 Co at 1.88–1.97 Å, 1 Mg at 1.98 Å
O ×1; neighbours 3 Co at 1.84–1.90 Å
O ×1; neighbours 3 Co at 1.85–1.90 Å
F ×1; neighbours 3 Co at 1.92–2.28 Å
F ×1; neighbours 2 Mg at 1.88 Å, 1 Co at 1.96 Å
Volume 176.0 Å³ per formula unit, formation energy -2538 kJ/mol

---

TlSnI3
Space group Cmcm (No. 63), 20 atoms in the conventional cell
Cell: a = 4.521 Å, b = 14.713 Å, c = 11.614 Å
Tl ×4; neighbours 8 I at 3.42–3.90 Å
Sn ×4; neighbours 6 I at 3.11–3.16 Å
I ×8; neighbours 2 Sn at 3.16 Å, 3 Tl at 3.55–3.90 Å
I ×4; neighbours 2 Sn at 3.11 Å, 2 Tl at 3.42 Å
Volume 193.1 Å³ per formula unit, formation energy -278 kJ/mol

---

CoVO3
Space group P1 (No. 1), 10 atoms in the conventional cell
Cell: a = 4.934 Å, b = 4.992 Å, c = 5.398 Å, α = 91.56 °, β = 116.23 °, γ = 119.39 °
V ×1; neighbours 6 O at 1.78–2.09 Å, 1 V at 2.86 Å
V ×1; neighbours 6 O at 1.76–2.12 Å, 1 V at 2.86 Å
Co ×1; neighbours 6 O at 1.99–2.21 Å
Co ×1; neighbours 6 O at 1.98–2.21 Å
O ×1; neighbours 2 V at 1.78–2.12 Å, 2 Co at 2.05–2.18 Å
O ×1; neighbours 2 V at 1.91–2.06 Å, 2 Co at 2.00–2.08 Å
O ×1; neighbours 2 V at 1.76–2.09 Å, 2 Co at 2.04–2.21 Å
O ×1; neighbours 2 V at 1.87–2.03 Å, 2 Co at 1.98–2.21 Å
O ×1; neighbours 2 V at 1.90–1.98 Å, 2 Co at 2.02–2.10 Å
O ×1; neighbours 2 V at 1.90–2.00 Å, 2 Co at 1.99–2.17 Å
Volume 49.4 Å³ per formula unit, formation energy -970 kJ/mol

---

Eu2ZnP2
Space group Cmc2_1 (No. 36), 20 atoms in the conventional cell
Cell: a = 4.159 Å, b = 15.843 Å, c = 7.273 Å
Eu ×4; neighbours 5 P at 2.94–3.11 Å, 3 Zn at 3.45–3.57 Å, 10 Eu at 3.62–4.76 Å
Eu ×4; neighbours 6 P at 2.88–3.62 Å, 4 Zn at 3.11–3.43 Å, 8 Eu at 3.62–4.76 Å
Zn ×4; neighbours 4 P at 2.46–2.68 Å, 7 Eu at 3.11–3.57 Å
P ×4; neighbours 2 Zn at 2.60–2.68 Å, 6 Eu at 2.97–3.11 Å
P ×4; neighbours 2 Zn at 2.46 Å, 5 Eu at 2.88–3.62 Å
Volume 119.8 Å³ per formula unit, formation energy -538 kJ/mol